## JNiSi in I4_1md (No. 109): J = La, Ce, Pr and Nd (calculated, machine-learned potential, ±5 kJ/mol per atom)

compound	a (Å)	c (Å)	volume per formula unit (Å³)	J–Ni distance (Å)	formation energy (kJ/mol)
LaNiSi	4.177	14.031	61.2	3.09	-208
CeNiSi	4.062	14.023	57.8	3.06	-230
PrNiSi	4.094	13.914	58.3	3.06	-219
NdNiSi	4.074	13.869	57.5	3.05	-220

* * *

## MNiSn in Pnma (No. 62): M = Pr, Nd, Sm, Tb, Dy, Ho, Er, Tm and Lu (±1.2 kcal/mol per atom)

compound  a (Å)  b (Å)  c (Å)  formation energy from the elements (kcal/mol)
PrNiSn    7.458  4.582  7.513  -53
NdNiSn    7.382  4.551  7.557  -53
SmNiSn    7.271  4.503  7.588  -54
TbNiSn    7.129  4.452  7.597  -54
DyNiSn    7.081  4.444  7.581  -55
HoNiSn    7.045  4.436  7.566  -55
ErNiSn    7.008  4.419  7.565  -55
TmNiSn    6.977  4.411  7.558  -54
LuNiSn    6.912  4.386  7.536  -53